Crystal structure (calculated, ±0.7 kcal/mol per atom)

### CN2S3Br4
Space group Pna2_1 (No. 33), 40 atoms in the conventional cell
Cell: a = 7.414 Å, b = 12.394 Å, c = 10.019 Å
C ×4 at 0.4391 0.0033 0.4417; neighbours 1 N at 1.32 Å, 2 S at 1.73–1.76 Å
S ×4 at 0.7738 0.5719 0.0256; neighbours 2 N at 1.57–1.60 Å
S ×4 at 0.2556 0.9201 0.4160; neighbours 1 C at 1.73 Å, 1 Br at 2.19 Å
S ×4 at 0.9650 0.3739 0.3554; neighbours 1 N at 1.61 Å, 1 C at 1.76 Å
Br ×4 at 0.5774 0.4011 0.2476; neighbours 1 Br at 2.69 Å
Br ×4 at 0.8852 0.2944 0.7077; neighbours 1 Br at 2.43 Å
Br ×4 at 0.1669 0.2828 0.0419; neighbours 1 S at 2.19 Å
Br ×4 at 0.8365 0.9376 0.2265; neighbours 2 Br at 2.43–2.69 Å
N ×4 at 0.6563 0.1576 0.4218; neighbours 2 S at 1.57–1.61 Å
N ×4 at 0.9274 0.4809 0.0243; neighbours 1 C at 1.32 Å, 1 S at 1.60 Å
Volume 230.2 Å³ per formula unit, formation energy 49 kcal/mol